Relaxed crystal structures (calculated, ±0.07 eV/atom)

### NaYI4O12
Space group Cc (No. 9), 144 atoms in the conventional cell
Cell: a = 31.035 Å, b = 5.537 Å, c = 12.494 Å, β = 91.06 °
Na ×4 at 0.3140 0.7278 0.0285; neighbours 8 O at 2.35–2.86 Å
Na ×4 at 0.3889 0.2268 0.9339; neighbours 7 O at 2.30–2.93 Å
Y ×4 at 0.2731 0.7121 0.3241; neighbours 8 O at 2.26–2.41 Å
Y ×4 at 0.4775 0.6908 0.8292; neighbours 8 O at 2.28–2.53 Å
I ×4 at 0.4155 0.3049 0.6234; neighbours 3 O at 1.79–1.83 Å
I ×4 at 0.4962 0.2023 0.0357; neighbours 4 O at 1.79–2.44 Å
I ×4 at 0.0550 0.2624 0.2320; neighbours 3 O at 1.81–1.82 Å
I ×4 at 0.3581 0.7560 0.7844; neighbours 3 O at 1.81–1.83 Å
I ×4 at 0.1966 0.7565 0.9155; neighbours 3 O at 1.81–1.82 Å
I ×4 at 0.2531 0.1949 0.1191; neighbours 4 O at 1.80–2.41 Å
I ×4 at 0.1573 0.3134 0.6893; neighbours 3 O at 1.80–1.83 Å
I ×4 at 0.0943 0.1761 0.9605; neighbours 3 O at 1.80–1.83 Å
O ×4 at 0.3767 0.4781 0.0771; neighbours 1 I at 1.79 Å, 2 Na at 2.30–2.45 Å
O ×4 at 0.3285 0.0026 0.3472; neighbours 1 I at 1.81 Å, 1 Y at 2.37 Å, 2 Na at 2.49–2.76 Å
O ×4 at 0.2752 0.0874 0.6664; neighbours 1 I at 1.80 Å, 1 Y at 2.26 Å, 1 Na at 2.35 Å
O ×4 at 0.0970 0.9977 0.0809; neighbours 1 I at 1.80 Å
O ×4 at 0.1198 0.4730 0.7720; neighbours 1 I at 1.80 Å
O ×4 at 0.4197 0.4020 0.7630; neighbours 1 I at 1.83 Å, 1 Y at 2.53 Å, 1 Na at 2.55 Å
O ×4 at 0.1301 0.0081 0.8757; neighbours 1 I at 1.81 Å
O ×4 at 0.1563 0.4988 0.5707; neighbours 1 I at 1.80 Å
O ×4 at 0.4651 0.8296 0.6565; neighbours 1 I at 1.82 Å, 1 Y at 2.32 Å
O ×4 at 0.0440 0.9458 0.4047; neighbours 1 I at 1.83 Å, 1 Y at 2.38 Å
O ×4 at 0.4605 0.5907 0.4634; neighbours 1 I at 1.82 Å, 1 Y at 2.36 Å, 1 Na at 2.46 Å
O ×4 at 0.4751 0.9301 0.9779; neighbours 1 I at 1.79 Å, 1 Y at 2.28 Å
O ×4 at 0.2841 0.8237 0.4992; neighbours 1 I at 1.80 Å, 1 Y at 2.29 Å, 1 Na at 2.67 Å
O ×4 at 0.1991 0.9434 0.0341; neighbours 2 I at 1.81–2.41 Å
O ×4 at 0.0282 0.4694 0.3209; neighbours 1 I at 1.81 Å, 1 Y at 2.46 Å
O ×4 at 0.4071 0.8260 0.8613; neighbours 1 I at 1.83 Å, 1 Y at 2.35 Å, 1 Na at 2.47 Å
O ×4 at 0.2881 0.4034 0.1935; neighbours 1 I at 1.83 Å, 1 Y at 2.41 Å, 1 Na at 2.86 Å
O ×4 at 0.3363 0.4849 0.3673; neighbours 1 I at 1.83 Å, 1 Y at 2.38 Å, 2 Na at 2.42–2.44 Å
O ×4 at 0.2064 0.4367 0.7512; neighbours 1 I at 1.83 Å, 1 Y at 2.39 Å
O ×4 at 0.0517 0.5659 0.6090; neighbours 2 I at 1.81–2.44 Å
O ×4 at 0.2441 0.5723 0.9451; neighbours 1 I at 1.82 Å, 1 Y at 2.37 Å, 1 Na at 2.54 Å
O ×4 at 0.0098 0.0599 0.2035; neighbours 1 I at 1.82 Å, 1 Y at 2.34 Å
O ×4 at 0.2215 0.9618 0.8218; neighbours 1 I at 1.81 Å, 1 Y at 2.41 Å
O ×4 at 0.3781 0.0569 0.6297; neighbours 1 I at 1.80 Å, 2 Na at 2.62–2.93 Å
Volume 268.3 Å³ per formula unit, formation energy −1.099 eV/atom

### Th2Co3P3
Space group Cm (No. 8), 16 atoms in the conventional cell
Cell: a = 17.939 Å, b = 3.879 Å, c = 4.081 Å, β = 100.23 °
Th ×2 at 0.0326 0.0000 0.8328; neighbours 7 Co at 2.87–3.15 Å, 6 P at 2.92–3.00 Å, 5 Th at 3.88–4.39 Å
Th ×2 at 0.2805 0.0000 0.1173; neighbours 7 Co at 2.87–3.32 Å, 6 P at 2.90–3.08 Å, 5 Th at 3.88–4.39 Å
Co ×2 at 0.3562 0.5000 0.6031; neighbours 3 P at 2.17–2.27 Å, 5 Th at 2.93–3.32 Å, 2 Co at 3.08 Å
Co ×2 at 0.9550 0.5000 0.2799; neighbours 3 P at 2.21–2.28 Å, 2 Co at 3.08 Å, 5 Th at 3.08–3.15 Å
Co ×2 at 0.1558 0.0000 0.4702; neighbours 4 P at 2.33–2.35 Å, 4 Th at 2.87–3.14 Å
P ×2 at 0.2294 0.5000 0.5994; neighbours 3 Co at 2.27–2.35 Å, 4 Th at 2.90–3.02 Å
P ×2 at 0.0841 0.5000 0.3577; neighbours 3 Co at 2.28–2.33 Å, 4 Th at 2.92–3.00 Å
P ×2 at 0.4059 0.0000 0.7395; neighbours 4 Co at 2.17–2.23 Å, 4 Th at 2.94–3.08 Å
Volume 139.7 Å³ per formula unit, formation energy −0.893 eV/atom